## Relaxed crystal structure (computed, ±5 kJ/mol per atom)

### C19H57Si10
Space group P-1 (No. 2), 172 atoms in the conventional cell
Cell: a = 9.776 Å, b = 13.424 Å, c = 15.003 Å, α = 67.83 °, β = 80.56 °, γ = 69.73 °
Si: neighbours 0 to 3 C at 1.87–1.90 Å, 1 to 4 Si at 2.33–2.39 Å
H: neighbours 1 C at 1.09 Å
C: neighbours 3 H at 1.09 Å, 1 Si at 1.87–1.90 Å
Volume 854.5 Å³ per formula unit, formation energy -1510 kJ/mol